## Isostructural Pr2AgA, A = Ga, In and Tl, Fm-3m (No. 225) (computed, from a machine-learned potential, ±0.05 eV per atom)

| compound | a (Å) | volume per formula unit (Å³) | formation energy from the elements (eV per formula unit) |
| --- | --- | --- | --- |
| Pr2AgGa | 7.391 | 101.0 | -1.77 |
| Pr2AgIn | 7.592 | 109.4 | -1.67 |
| Pr2AgTl | 7.602 | 109.8 | -1.61 |